Crystal structures (calculated, ±0.04 eV/atom)

PbUO4
Space group Pbcm (No. 57), 24 atoms in the conventional cell
Cell: a = 5.529 Å, b = 7.926 Å, c = 8.203 Å
U ×4 at 0.5000 0.0000 0.5000; neighbours 6 O at 1.90–2.21 Å
Pb ×4 at 0.0025 0.2036 0.7500; neighbours 9 O at 2.37–3.06 Å
O ×8 at 0.7978 0.9129 0.5789; neighbours 1 U at 1.90 Å, 3 Pb at 2.44–3.06 Å
O ×4 at 0.6604 0.2500 0.5000; neighbours 2 U at 2.17 Å, 2 Pb at 2.81 Å
O ×4 at 0.3608 0.0405 0.7500; neighbours 2 U at 2.21 Å, 1 Pb at 2.37 Å
Volume 89.9 Å³ per formula unit, formation energy −2.617 eV/atom

---

Pb3UO6
Space group Pnma (No. 62), 80 atoms in the conventional cell
Cell: a = 13.602 Å, b = 8.186 Å, c = 12.312 Å
U ×8 at 0.4136 0.0023 0.7595; neighbours 6 O at 1.99–2.20 Å
Pb ×8 at 0.2688 0.0307 0.5043; neighbours 5 O at 2.25–2.80 Å
Pb ×4 at 0.3528 0.2500 0.2298; neighbours 6 O at 2.27–2.82 Å
Pb ×4 at 0.9950 0.7500 0.9869; neighbours 6 O at 2.32–2.82 Å
Pb ×4 at 0.8179 0.7500 0.2364; neighbours 6 O at 2.21–2.68 Å
Pb ×4 at 0.0328 0.2500 0.5250; neighbours 5 O at 2.29–2.77 Å
O ×8 at 0.2300 0.0375 0.2274; neighbours 1 U at 2.02 Å, 3 Pb at 2.41–2.80 Å
O ×8 at 0.0534 0.4451 0.7078; neighbours 1 U at 1.99 Å, 3 Pb at 2.47–2.82 Å
O ×4 at 0.7983 0.7500 0.4147; neighbours 4 Pb at 2.21–2.41 Å
O ×8 at 0.1085 0.0554 0.4204; neighbours 1 U at 2.06 Å, 2 Pb at 2.29–2.42 Å
O ×4 at 0.4605 0.7500 0.7244; neighbours 2 U at 2.20 Å, 2 Pb at 2.60–2.64 Å
O ×8 at 0.0686 0.5526 0.0968; neighbours 1 U at 2.06 Å, 3 Pb at 2.33–2.82 Å
O ×4 at 0.3687 0.2500 0.7929; neighbours 2 U at 2.16 Å, 1 Pb at 2.56 Å
O ×4 at 0.8480 0.2500 0.0863; neighbours 4 Pb at 2.27–2.37 Å
Volume 171.4 Å³ per formula unit, formation energy −2.030 eV/atom